Relaxed crystal structures (computed, from a machine-learned potential, ±0.03 eV/atom)

Li3MnVP3O12
Space group P1 (No. 1), 80 atoms in the conventional cell
Cell: a = 8.366 Å, b = 8.824 Å, c = 12.121 Å, α = 84.73 °, β = 88.80 °, γ = 89.76 °
Li: neighbours 3 to 5 O at 1.85–2.47 Å
Mn: neighbours 6 O at 1.85–2.48 Å
V: neighbours 6 O at 1.81–2.09 Å
P: neighbours 4 O at 1.51–1.59 Å
O: neighbours 1 P at 1.51–1.59 Å, 0 to 1 V at 1.81–2.09 Å, 0 to 2 Li at 1.85–2.47 Å, 0 to 1 Mn at 1.85–2.48 Å
Volume 222.7 Å³ per formula unit, formation energy −2.552 eV/atom

Li6MnV3P6O24
Space group P1 (No. 1), 80 atoms in the conventional cell
Cell: a = 8.373 Å, b = 8.587 Å, c = 11.877 Å, α = 89.54 °, β = 88.64 °, γ = 89.77 °
Li: neighbours 4 O at 1.88–2.10 Å
Mn: neighbours 6 O at 1.86–2.23 Å
V: neighbours 6 O at 1.88–2.12 Å
P: neighbours 4 O at 1.51–1.56 Å
O: neighbours 1 P at 1.51–1.56 Å, 0 to 1 V at 1.88–2.12 Å, 0 to 2 Li at 1.88–2.10 Å, 0 to 1 Mn at 1.86–2.23 Å
Volume 426.9 Å³ per formula unit, formation energy −2.602 eV/atom

---

Relaxed crystal structures (±0.03 eV per atom)

### Li6MnV3P6O24
Space group Pc (No. 7), 80 atoms in the conventional cell
Cell: a = 8.328 Å, b = 8.570 Å, c = 14.413 Å, β = 123.90 °
Li ×2; neighbours 4 O at 1.93–1.95 Å
Li ×2; neighbours 4 O at 1.91–1.99 Å
Li ×2; neighbours 4 O at 1.97–2.07 Å
Li ×2; neighbours 4 O at 1.96–2.09 Å
Li ×2; neighbours 4 O at 1.87–2.01 Å
Li ×2; neighbours 4 O at 1.95–2.01 Å
Mn ×2; neighbours 6 O at 1.91–2.24 Å
V ×2; neighbours 6 O at 1.94–2.14 Å
V ×2; neighbours 6 O at 1.88–2.08 Å
V ×2; neighbours 6 O at 1.89–2.06 Å
P ×2; neighbours 4 O at 1.51–1.55 Å
P ×2; neighbours 4 O at 1.51–1.56 Å
P ×2; neighbours 4 O at 1.52–1.55 Å
P ×2; neighbours 4 O at 1.51–1.56 Å
P ×2; neighbours 4 O at 1.52–1.56 Å
P ×2; neighbours 4 O at 1.51–1.54 Å
O ×2; neighbours 1 P at 1.52 Å, 1 V at 1.95 Å
O ×2; neighbours 1 P at 1.51 Å, 1 Li at 1.98 Å, 1 V at 2.00 Å
O ×2; neighbours 1 P at 1.53 Å, 1 Li at 1.98 Å, 1 Mn at 2.00 Å
O ×2; neighbours 1 P at 1.55 Å, 2 Li at 1.93–2.02 Å, 1 V at 2.08 Å
O ×2; neighbours 1 P at 1.55 Å, 1 Mn at 1.91 Å, 1 Li at 1.97 Å
O ×2; neighbours 1 P at 1.55 Å, 1 V at 1.96 Å, 1 Li at 1.99 Å
O ×2; neighbours 1 P at 1.51 Å, 1 V at 1.88 Å
O ×2; neighbours 1 P at 1.55 Å, 2 Li at 2.00–2.07 Å, 1 V at 2.02 Å
O ×2; neighbours 1 P at 1.53 Å, 1 Li at 2.02 Å, 1 V at 2.02 Å
O ×2; neighbours 1 P at 1.54 Å, 1 Li at 1.96 Å, 1 V at 1.97 Å
O ×2; neighbours 1 P at 1.51 Å, 1 Li at 1.87 Å, 1 Mn at 2.24 Å
O ×2; neighbours 1 P at 1.55 Å, 1 Li at 2.01 Å, 1 V at 2.04 Å
O ×2; neighbours 1 P at 1.53 Å, 1 Li at 1.93 Å, 1 Mn at 2.11 Å
O ×2; neighbours 1 P at 1.52 Å, 1 Li at 1.91 Å, 1 V at 2.14 Å
O ×2; neighbours 1 P at 1.54 Å, 1 Li at 1.97 Å, 1 V at 1.98 Å
O ×2; neighbours 1 P at 1.53 Å, 1 Li at 2.01 Å, 1 V at 2.03 Å
O ×2; neighbours 1 P at 1.51 Å, 1 V at 1.89 Å
O ×2; neighbours 1 P at 1.56 Å, 2 Li at 1.99–2.09 Å, 1 V at 2.01 Å
O ×2; neighbours 1 P at 1.56 Å, 1 Mn at 1.92 Å, 1 Li at 2.01 Å
O ×2; neighbours 1 P at 1.54 Å, 1 V at 1.94 Å, 1 Li at 1.95 Å
O ×2; neighbours 1 P at 1.53 Å, 1 Li at 1.94 Å, 1 V at 2.06 Å
O ×2; neighbours 1 P at 1.56 Å, 2 Li at 1.95–2.02 Å, 1 V at 2.06 Å
O ×2; neighbours 1 P at 1.52 Å, 1 Mn at 1.96 Å
O ×2; neighbours 1 P at 1.51 Å, 1 Li at 1.98 Å, 1 V at 2.01 Å
Volume 426.9 Å³ per formula unit, formation energy -104.13 eV per formula unit

### Li6MnV3P6O24
Space group C2 (No. 5), 160 atoms in the conventional cell
Cell: a = 14.842 Å, b = 8.784 Å, c = 14.043 Å, β = 107.34 °
Li ×4; neighbours 5 O at 2.07–2.31 Å
Li ×4; neighbours 6 O at 2.11–2.33 Å
Li ×4; neighbours 5 O at 1.95–2.32 Å
Li ×4; neighbours 5 O at 2.02–2.41 Å
Li ×4; neighbours 5 O at 2.01–2.36 Å
Li ×4; neighbours 5 O at 1.98–2.23 Å
Mn ×4; neighbours 6 O at 1.86–2.23 Å
V ×4; neighbours 6 O at 1.91–2.08 Å
V ×4; neighbours 6 O at 1.90–2.02 Å
V ×4; neighbours 6 O at 1.90–2.03 Å
P ×4; neighbours 4 O at 1.51–1.55 Å
P ×4; neighbours 4 O at 1.51–1.56 Å
P ×4; neighbours 4 O at 1.53 Å
P ×4; neighbours 4 O at 1.50–1.56 Å
P ×2; neighbours 4 O at 1.53 Å
P ×4; neighbours 4 O at 1.50–1.55 Å
P ×2; neighbours 4 O at 1.53 Å
O ×4; neighbours 1 P at 1.53 Å, 1 V at 2.01 Å, 2 Li at 2.08–2.19 Å
O ×4; neighbours 1 P at 1.51 Å, 1 V at 1.90 Å
O ×4; neighbours 1 P at 1.51 Å, 1 Li at 1.95 Å, 1 Mn at 2.08 Å
O ×4; neighbours 1 P at 1.53 Å, 1 V at 1.99 Å, 1 Li at 2.02 Å
O ×4; neighbours 1 P at 1.51 Å, 1 V at 1.90 Å
O ×4; neighbours 1 P at 1.54 Å, 1 V at 1.99 Å, 2 Li at 2.28–2.31 Å
O ×4; neighbours 1 P at 1.53 Å, 1 Mn at 1.95 Å, 1 Li at 2.32 Å
O ×4; neighbours 1 P at 1.56 Å, 1 V at 2.00 Å, 2 Li at 2.03–2.33 Å
O ×4; neighbours 1 P at 1.53 Å, 1 V at 2.01 Å, 1 Li at 2.21 Å
O ×4; neighbours 1 P at 1.54 Å, 1 V at 1.99 Å, 2 Li at 2.12–2.17 Å
O ×4; neighbours 1 P at 1.54 Å, 1 V at 1.99 Å, 2 Li at 2.13–2.15 Å
O ×4; neighbours 1 P at 1.53 Å, 1 V at 2.08 Å, 2 Li at 2.11–2.22 Å
O ×4; neighbours 1 P at 1.53 Å, 2 Li at 2.01–2.09 Å, 1 Mn at 2.23 Å
O ×4; neighbours 1 P at 1.50 Å, 1 V at 1.91 Å
O ×4; neighbours 1 P at 1.54 Å, 1 V at 1.93 Å, 1 Li at 2.41 Å
O ×4; neighbours 1 P at 1.52 Å, 1 Li at 1.98 Å, 1 V at 2.06 Å
O ×4; neighbours 1 P at 1.55 Å, 1 V at 2.03 Å, 2 Li at 2.11–2.15 Å
O ×4; neighbours 1 P at 1.55 Å, 1 V at 2.01 Å, 2 Li at 2.08–2.17 Å
O ×4; neighbours 1 P at 1.56 Å, 1 Mn at 1.91 Å, 1 Li at 2.02 Å
O ×4; neighbours 1 P at 1.53 Å, 1 V at 1.98 Å, 1 Li at 2.07 Å
O ×4; neighbours 1 P at 1.50 Å, 1 Mn at 1.86 Å
O ×4; neighbours 1 P at 1.54 Å, 1 V at 2.02 Å, 2 Li at 2.18–2.36 Å
O ×4; neighbours 1 P at 1.54 Å, 1 Mn at 2.00 Å, 2 Li at 2.08–2.22 Å
O ×4; neighbours 1 P at 1.53 Å, 1 V at 2.01 Å, 1 Li at 2.23 Å
Volume 436.9 Å³ per formula unit, formation energy -102.84 eV per formula unit

### Li6MnV3P6O24
Space group P1 (No. 1), 80 atoms in the conventional cell
Cell: a = 9.570 Å, b = 9.675 Å, c = 9.701 Å, α = 85.25 °, β = 86.32 °, γ = 87.11 °
Li: neighbours 3 to 4 O at 1.82–2.44 Å
Mn: neighbours 6 O at 1.87–2.34 Å, 0 to 2 V at 2.83 Å
V: neighbours 6 O at 1.90–2.11 Å, 0 to 3 V at 2.83–2.86 Å, 0 to 1 Mn at 2.83 Å
P: neighbours 4 O at 1.50–1.59 Å
O: neighbours 1 P at 1.50–1.59 Å, 0 to 2 Mn at 1.87–2.34 Å, 0 to 3 Li at 1.82–2.44 Å, 0 to 2 V at 1.90–2.11 Å
Volume 446.2 Å³ per formula unit, formation energy -102.83 eV per formula unit

### Li2MnVP2O8
Space group P2_1/m (No. 11), 28 atoms in the conventional cell
Cell: a = 4.691 Å, b = 6.017 Å, c = 10.343 Å, β = 90.05 °
Li ×2; neighbours 6 O at 2.09–2.18 Å
Li ×2; neighbours 6 O at 2.08–2.20 Å
Mn ×2; neighbours 6 O at 2.12–2.24 Å
V ×2; neighbours 6 O at 2.11–2.19 Å
P ×2; neighbours 4 O at 1.52–1.55 Å
P ×2; neighbours 4 O at 1.52–1.56 Å
O ×2; neighbours 1 P at 1.54 Å, 2 Li at 2.09 Å, 1 V at 2.11 Å
O ×2; neighbours 1 P at 1.52 Å, 2 Li at 2.18 Å, 1 Mn at 2.21 Å
O ×2; neighbours 1 P at 1.52 Å, 1 V at 2.18 Å, 2 Li at 2.20 Å
O ×2; neighbours 1 P at 1.53 Å, 2 Li at 2.08 Å, 1 Mn at 2.15 Å
O ×4; neighbours 1 P at 1.55 Å, 1 Li at 2.11 Å, 1 V at 2.13 Å, 1 Mn at 2.24 Å
O ×4; neighbours 1 P at 1.56 Å, 1 Mn at 2.12 Å, 1 Li at 2.13 Å, 1 V at 2.19 Å
Volume 146.0 Å³ per formula unit, formation energy -36.06 eV per formula unit

### Li6MnV3P6O24
Space group P1 (No. 1), 80 atoms in the conventional cell
Cell: a = 9.636 Å, b = 9.672 Å, c = 9.696 Å, α = 86.57 °, β = 86.64 °, γ = 86.01 °
Li: neighbours 3 to 4 O at 1.82–2.41 Å
Mn: neighbours 6 O at 1.91–2.25 Å
V: neighbours 6 O at 1.81–2.10 Å, 0 to 2 V at 2.85–2.87 Å
P: neighbours 4 O at 1.49–1.59 Å
O: neighbours 1 P at 1.49–1.59 Å, 0 to 1 Mn at 1.91–2.25 Å, 0 to 3 Li at 1.82–2.41 Å, 0 to 2 V at 1.81–2.10 Å
Volume 449.2 Å³ per formula unit, formation energy -102.80 eV per formula unit

### Li3MnVP3O12
Space group P1 (No. 1), 80 atoms in the conventional cell
Cell: a = 8.179 Å, b = 8.582 Å, c = 12.466 Å, α = 90.93 °, β = 91.49 °, γ = 90.98 °
Li: neighbours 3 to 6 O at 1.92–2.47 Å
Mn: neighbours 6 O at 1.85–2.19 Å
V: neighbours 6 O at 1.90–2.08 Å
P: neighbours 4 O at 1.50–1.57 Å
O: neighbours 1 P at 1.50–1.57 Å, 0 to 1 Mn at 1.85–2.19 Å, 0 to 1 V at 1.90–2.08 Å, 0 to 2 Li at 1.92–2.47 Å
Volume 218.6 Å³ per formula unit, formation energy -50.62 eV per formula unit